## Crystal structure (calculated, ±5 kJ/mol per atom)

### W5Ge3N9
Space group Cmce (No. 64), 136 atoms in the conventional cell
Cell: a = 9.289 Å, b = 13.884 Å, c = 12.817 Å
Ge ×8 at 0.0000 0.2032 0.4815; neighbours 2 N at 1.82–1.86 Å, 2 W at 2.71 Å
Ge ×8 at 0.0000 0.7266 0.2881; neighbours 3 N at 1.82–1.94 Å, 1 W at 2.67 Å, 2 Ge at 2.74 Å
Ge ×8 at 0.2500 0.1281 0.2500; neighbours 2 N at 2.02 Å, 2 Ge at 2.74 Å
W ×8 at 0.0000 0.9705 0.3336; neighbours 5 N at 1.94–2.09 Å, 2 W at 2.88 Å
W ×16 at 0.6445 0.8557 0.4003; neighbours 4 N at 1.91–2.03 Å, 2 W at 2.68–2.76 Å, 1 Ge at 2.71 Å
W ×8 at 0.0000 0.0639 0.1013; neighbours 3 N at 2.03–2.05 Å, 1 Ge at 2.67 Å
W ×8 at 0.7964 0.0000 0.5000; neighbours 6 N at 2.04–2.30 Å, 4 W at 2.76–2.88 Å
N ×8 at 0.0000 0.9357 0.1811; neighbours 4 W at 2.01–2.05 Å
N ×8 at 0.0000 0.8263 0.3802; neighbours 2 Ge at 1.82 Å, 1 W at 2.09 Å
N ×16 at 0.8485 0.2435 0.3139; neighbours 1 W at 1.91 Å, 2 Ge at 1.94–2.02 Å
N ×16 at 0.7961 0.9428 0.3506; neighbours 3 W at 1.94–2.07 Å
N ×16 at 0.6905 0.8808 0.5516; neighbours 3 W at 2.02–2.04 Å
N ×8 at 0.0000 0.0751 0.4389; neighbours 1 Ge at 1.86 Å, 3 W at 1.98–2.30 Å
Volume 206.6 Å³ per formula unit, formation energy 420 kJ/mol